Relaxed crystal structures (calculated, ±5 kJ/mol per atom)

Na8Mg3HfSi3S3O24
Space group P1 (No. 1), 126 atoms in the conventional cell
Cell: a = 8.969 Å, b = 8.986 Å, c = 21.634 Å, α = 88.72 °, β = 89.49 °, γ = 60.69 °
Na: neighbours 6 to 9 O at 2.23–3.04 Å
Hf: neighbours 6 O at 1.95–2.26 Å
Mg: neighbours 5 to 6 O at 1.89–2.55 Å
Si: neighbours 4 O at 1.59–1.69 Å
S: neighbours 4 O at 1.45–1.52 Å
O: neighbours 0 to 1 S at 1.45–1.52 Å, 0 to 1 Mg at 1.89–2.55 Å, 1 to 4 Na at 2.23–3.04 Å, 0 to 1 Si at 1.59–1.69 Å, 0 to 1 Hf at 1.95–2.26 Å
Volume 506.7 Å³ per formula unit, formation energy -10264 kJ/mol

Na6Mg2Hf2Si3S3O24
Space group P1 (No. 1), 120 atoms in the conventional cell
Cell: a = 8.947 Å, b = 8.963 Å, c = 21.955 Å, α = 89.21 °, β = 89.88 °, γ = 60.24 °
Na: neighbours 6 to 9 O at 2.22–3.03 Å
Hf: neighbours 6 O at 1.92–2.38 Å
Mg: neighbours 6 O at 1.89–2.50 Å
Si: neighbours 4 O at 1.57–1.71 Å
S: neighbours 4 O at 1.43–1.52 Å
O: neighbours 0 to 1 Si at 1.57–1.71 Å, 0 to 1 Mg at 1.89–2.50 Å, 0 to 3 Na at 2.22–3.03 Å, 0 to 1 S at 1.43–1.52 Å, 0 to 1 Hf at 1.92–2.38 Å
Volume 509.4 Å³ per formula unit, formation energy -10000 kJ/mol

Na2MgHfSiS2O12
Space group Cc (No. 9), 228 atoms in the conventional cell
Cell: a = 15.284 Å, b = 8.823 Å, c = 22.340 Å, β = 90.18 °
Na ×4 at 0.3222 0.3072 0.2315; neighbours 7 O at 2.24–2.91 Å
Na ×4 at 0.4812 0.8282 0.5815; neighbours 8 O at 2.29–2.99 Å
Na ×4 at 0.0102 0.3193 0.9108; neighbours 8 O at 2.29–2.68 Å
Na ×4 at 0.4149 0.5818 0.4836; neighbours 5 O at 2.24–2.49 Å
Na ×4 at 0.1469 0.5078 0.8266; neighbours 6 O at 2.26–3.03 Å
Na ×4 at 0.3229 0.9685 0.1584; neighbours 7 O at 2.30–3.04 Å
Hf ×4 at 0.4965 0.5053 0.6473; neighbours 6 O at 1.93–2.15 Å
Hf ×4 at 0.1701 0.4980 0.9817; neighbours 6 O at 1.97–2.14 Å
Hf ×4 at 0.3412 0.9946 0.3132; neighbours 6 O at 1.90–2.25 Å
Mg ×4 at 0.0105 0.9982 0.3531; neighbours 6 O at 1.93–2.35 Å
Mg ×4 at 0.1661 0.4963 0.6868; neighbours 6 O at 1.93–2.28 Å
Mg ×4 at 0.3368 0.0234 0.0181; neighbours 6 O at 1.96–2.22 Å
Si ×4 at 0.0065 0.7029 0.2566; neighbours 4 O at 1.58–1.68 Å
Si ×4 at 0.3097 0.6611 0.5907; neighbours 4 O at 1.57–1.69 Å
Si ×4 at 0.4844 0.1598 0.9221; neighbours 4 O at 1.57–1.68 Å
S ×4 at 0.3582 0.6434 0.2504; neighbours 4 O at 1.43–1.49 Å
S ×4 at 0.1498 0.1436 0.2525; neighbours 4 O at 1.44–1.50 Å
S ×4 at 0.1727 0.2123 0.5874; neighbours 4 O at 1.44–1.50 Å
S ×4 at 0.0225 0.6496 0.5803; neighbours 4 O at 1.45–1.50 Å
S ×4 at 0.3300 0.7226 0.9154; neighbours 4 O at 1.44–1.49 Å
S ×4 at 0.1896 0.1521 0.9167; neighbours 4 O at 1.44–1.51 Å
O ×4 at 0.0093 0.7926 0.3183; neighbours 1 Si at 1.59 Å, 1 Mg at 1.97 Å, 1 Na at 2.29 Å
O ×4 at 0.4166 0.5961 0.2972; neighbours 1 S at 1.43 Å, 1 Mg at 2.09 Å
O ×4 at 0.1086 0.0970 0.3072; neighbours 1 S at 1.44 Å, 1 Mg at 2.02 Å
O ×4 at 0.4860 0.6756 0.7008; neighbours 1 Si at 1.67 Å, 1 Hf at 1.93 Å, 2 Na at 2.60–2.99 Å
O ×4 at 0.0997 0.9053 0.6994; neighbours 1 S at 1.47 Å, 1 Hf at 2.15 Å
O ×4 at 0.4012 0.3731 0.6909; neighbours 1 S at 1.49 Å, 1 Hf at 2.11 Å
O ×4 at 0.1931 0.2893 0.6429; neighbours 1 S at 1.45 Å, 1 Mg at 2.12 Å, 1 Na at 3.04 Å
O ×4 at 0.0655 0.5570 0.6255; neighbours 1 S at 1.45 Å, 1 Mg at 2.12 Å, 1 Na at 2.59 Å
O ×4 at 0.2573 0.6096 0.6478; neighbours 1 Si at 1.57 Å, 1 Mg at 1.93 Å, 1 Na at 2.24 Å
O ×4 at 0.1452 0.6750 0.0408; neighbours 1 S at 1.50 Å, 1 Hf at 2.08 Å, 1 Na at 2.67 Å
O ×4 at 0.2662 0.4080 0.0283; neighbours 1 Si at 1.66 Å, 1 Hf at 1.97 Å, 1 Na at 2.49 Å
O ×4 at 0.0679 0.3720 0.0216; neighbours 1 S at 1.50 Å, 1 Hf at 2.12 Å, 1 Na at 2.67 Å
O ×4 at 0.3500 0.8390 0.9588; neighbours 1 S at 1.44 Å, 1 Mg at 2.11 Å, 1 Na at 2.68 Å
O ×4 at 0.2366 0.1023 0.9690; neighbours 1 S at 1.44 Å, 1 Mg at 2.01 Å
O ×4 at 0.4355 0.1383 0.9849; neighbours 1 Si at 1.60 Å, 1 Mg at 1.96 Å, 2 Na at 2.29–2.49 Å
O ×4 at 0.3131 0.2078 0.3557; neighbours 1 S at 1.49 Å, 1 Hf at 2.15 Å, 1 Na at 2.91 Å
O ×4 at 0.4281 0.9337 0.3692; neighbours 1 Si at 1.68 Å, 1 Hf at 1.90 Å, 1 Na at 2.68 Å
O ×4 at 0.2355 0.8902 0.3612; neighbours 1 S at 1.48 Å, 1 Hf at 2.15 Å
O ×4 at 0.4014 0.3859 0.4123; neighbours 1 S at 1.45 Å, 1 Mg at 2.35 Å, 2 Na at 2.36–2.46 Å
O ×4 at 0.4952 0.6671 0.4070; neighbours 1 Si at 1.57 Å, 1 Mg at 1.93 Å, 1 Na at 2.24 Å
O ×4 at 0.1003 0.9028 0.4167; neighbours 1 S at 1.45 Å, 1 Mg at 2.14 Å, 1 Na at 2.40 Å
O ×4 at 0.0932 0.1170 0.5950; neighbours 1 S at 1.49 Å, 1 Hf at 2.13 Å, 1 Na at 2.55 Å
O ×4 at 0.0273 0.8118 0.5931; neighbours 1 S at 1.46 Å, 1 Hf at 2.15 Å
O ×4 at 0.4100 0.5811 0.5894; neighbours 1 Si at 1.69 Å, 1 Hf at 1.97 Å, 2 Na at 2.36–2.44 Å
O ×4 at 0.0876 0.4029 0.7434; neighbours 1 Si at 1.58 Å, 1 Mg at 1.93 Å, 1 Na at 2.26 Å
O ×4 at 0.1622 0.6923 0.7511; neighbours 1 S at 1.46 Å, 1 Mg at 2.25 Å, 2 Na at 2.36–2.49 Å
O ×4 at 0.2767 0.4414 0.7521; neighbours 1 S at 1.45 Å, 1 Mg at 2.28 Å, 2 Na at 2.37–2.66 Å
O ×4 at 0.2485 0.6407 0.9306; neighbours 1 S at 1.48 Å, 1 Hf at 2.08 Å, 1 Na at 3.03 Å
O ×4 at 0.1854 0.3235 0.9162; neighbours 1 S at 1.51 Å, 1 Hf at 2.14 Å, 2 Na at 2.64–2.68 Å
O ×4 at 0.0764 0.5608 0.9221; neighbours 1 Si at 1.66 Å, 1 Hf at 2.03 Å, 2 Na at 2.37–2.44 Å
O ×4 at 0.2453 0.8775 0.0669; neighbours 1 S at 1.44 Å, 1 Mg at 2.19 Å, 1 Na at 2.49 Å
O ×4 at 0.3281 0.1600 0.0884; neighbours 1 Si at 1.60 Å, 1 Mg at 1.98 Å, 2 Na at 2.30–2.35 Å
O ×4 at 0.4315 0.8978 0.0748; neighbours 1 S at 1.46 Å, 1 Mg at 2.22 Å, 2 Na at 2.54–2.58 Å
O ×4 at 0.4134 0.1024 0.2546; neighbours 1 Si at 1.68 Å, 1 Hf at 1.96 Å, 2 Na at 2.34–2.81 Å
O ×4 at 0.3384 0.8084 0.2545; neighbours 1 S at 1.49 Å, 1 Hf at 2.10 Å, 1 Na at 2.58 Å
O ×4 at 0.2382 0.0715 0.2477; neighbours 1 S at 1.50 Å, 1 Hf at 2.25 Å, 2 Na at 2.47–2.55 Å
Volume 251.1 Å³ per formula unit, formation energy -4562 kJ/mol

Na2Mg2Hf6Si3S9O48
Space group P1 (No. 1), 210 atoms in the conventional cell
Cell: a = 8.767 Å, b = 15.215 Å, c = 22.530 Å, α = 89.92 °, β = 89.90 °, γ = 89.99 °
Na: neighbours 4 to 6 O at 2.25–2.85 Å
Hf: neighbours 6 O at 1.87–2.23 Å
Mg: neighbours 6 O at 1.88–2.29 Å
Si: neighbours 4 O at 1.56–1.67 Å
S: neighbours 4 O at 1.43–1.51 Å
O: neighbours 0 to 1 Si at 1.56–1.67 Å, 0 to 1 Mg at 1.88–2.29 Å, 0 to 1 Na at 2.25–2.85 Å, 0 to 1 Hf at 1.87–2.23 Å, 0 to 1 S at 1.43–1.51 Å
Volume 1001.7 Å³ per formula unit, formation energy -16811 kJ/mol

Na14Mg2Hf6Si9S3O48
Space group P1 (No. 1), 246 atoms in the conventional cell
Cell: a = 9.051 Å, b = 15.668 Å, c = 22.121 Å, α = 89.92 °, β = 89.87 °, γ = 89.94 °
Na: neighbours 5 to 9 O at 2.27–3.03 Å
Hf: neighbours 6 O at 1.93–2.43 Å
Mg: neighbours 5 to 6 O at 1.94–2.47 Å
Si: neighbours 4 O at 1.58–1.67 Å
S: neighbours 4 O at 1.44–1.50 Å
O: neighbours 0 to 1 Si at 1.58–1.67 Å, 0 to 1 Hf at 1.93–2.43 Å, 0 to 4 Na at 2.27–3.03 Å, 0 to 1 S at 1.44–1.50 Å, 0 to 1 Mg at 1.94–2.47 Å
Volume 1045.7 Å³ per formula unit, formation energy -22593 kJ/mol

Mg6HfNb
Space group Amm2 (No. 38), 16 atoms in the conventional cell
Cell: a = 4.949 Å, b = 6.135 Å, c = 11.194 Å
Hf ×2 at 0.0000 0.5000 0.1943; neighbours 2 Nb at 2.77 Å, 10 Mg at 2.99–3.39 Å
Mg ×4 at 0.5000 0.7439 0.0737; neighbours 8 Mg at 2.97–3.24 Å, 2 Nb at 3.00–3.38 Å, 2 Hf at 3.19 Å
Mg ×2 at 0.5000 0.0000 0.3271; neighbours 10 Mg at 3.02–3.24 Å, 2 Nb at 3.08 Å
Mg ×4 at 0.0000 0.2590 0.4265; neighbours 8 Mg at 2.96–3.26 Å, 2 Hf at 2.99–3.39 Å, 2 Nb at 3.18 Å
Mg ×2 at 0.0000 0.0000 0.1719; neighbours 10 Mg at 3.02–3.26 Å, 2 Hf at 3.08 Å
Nb ×2 at 0.5000 0.5000 0.3064; neighbours 2 Hf at 2.77 Å, 10 Mg at 3.00–3.38 Å
Volume 169.9 Å³ per formula unit, formation energy 131 kJ/mol